Crystal structures (computed, ±0.05 eV per atom)

### Sn3IF5
Space group P2_1/c (No. 14), 36 atoms in the conventional cell
Cell: a = 4.289 Å, b = 12.871 Å, c = 13.608 Å, β = 107.86 °
Sn ×4 at 0.9407 0.3480 0.8695; neighbours 4 F at 2.15–2.72 Å, 2 I at 3.44–3.84 Å
Sn ×4 at 0.4735 0.6235 0.8517; neighbours 4 F at 2.15–2.80 Å, 1 I at 3.41 Å
Sn ×4 at 0.9599 0.8929 0.8947; neighbours 4 F at 2.13–2.63 Å, 4 I at 3.46–3.83 Å
I ×4 at 0.6267 0.6207 0.6200; neighbours 7 Sn at 3.41–3.84 Å
F ×4 at 0.5961 0.8854 0.5167; neighbours 2 Sn at 2.15–2.17 Å
F ×4 at 0.8972 0.7234 0.8976; neighbours 2 Sn at 2.16–2.20 Å
F ×4 at 0.7656 0.8989 0.7251; neighbours 2 Sn at 2.16–2.20 Å
F ×4 at 0.3407 0.8371 0.8385; neighbours 4 Sn at 2.13–2.80 Å
F ×4 at 0.8677 0.5122 0.8790; neighbours 2 Sn at 2.15 Å
Volume 178.8 Å³ per formula unit, formation energy -18.57 eV per formula unit

---

### Sc4Zr3O12
Space group P-1 (No. 2), 38 atoms in the conventional cell
Cell: a = 6.140 Å, b = 6.169 Å, c = 12.205 Å, α = 99.40 °, β = 99.43 °, γ = 99.76 °
Zr ×2 at 0.1396 0.6118 0.9051; neighbours 7 O at 2.04–2.43 Å
Zr ×2 at 0.9940 0.9958 0.7514; neighbours 6 O at 2.04–2.11 Å
Zr ×2 at 0.3135 0.1409 0.5566; neighbours 7 O at 2.05–2.52 Å
Sc ×2 at 0.1374 0.6051 0.4056; neighbours 7 O at 2.05–2.59 Å
Sc ×2 at 0.3947 0.6781 0.6807; neighbours 7 O at 2.07–2.65 Å
Sc ×2 at 0.3926 0.6854 0.1792; neighbours 7 O at 2.05–2.63 Å
Sc ×2 at 0.3213 0.1412 0.0544; neighbours 7 O at 2.08–2.62 Å
O ×2 at 0.0630 0.6742 0.7122; neighbours 2 Zr at 2.09–2.43 Å, 2 Sc at 2.11–2.13 Å
O ×2 at 0.0848 0.9403 0.4118; neighbours 3 Zr at 2.09–2.52 Å, 1 Sc at 2.14 Å
O ×2 at 0.0586 0.6824 0.2018; neighbours 2 Zr at 2.07–2.11 Å, 2 Sc at 2.11–2.59 Å
O ×2 at 0.1783 0.4181 0.5370; neighbours 1 Zr at 2.05 Å, 3 Sc at 2.13–2.24 Å
O ×2 at 0.0935 0.9402 0.9121; neighbours 2 Zr at 2.06–2.08 Å, 2 Sc at 2.10–2.62 Å
O ×2 at 0.3196 0.0920 0.7194; neighbours 2 Zr at 2.05–2.11 Å, 2 Sc at 2.11–2.65 Å
O ×2 at 0.1771 0.4192 0.0367; neighbours 2 Sc at 2.08–2.25 Å, 2 Zr at 2.15 Å
O ×2 at 0.4248 0.8234 0.5396; neighbours 2 Sc at 2.09–2.27 Å, 2 Zr at 2.14–2.17 Å
O ×2 at 0.4226 0.5841 0.3408; neighbours 3 Sc at 2.05–2.15 Å, 1 Zr at 2.19 Å
O ×2 at 0.3242 0.0981 0.2218; neighbours 1 Zr at 2.04 Å, 3 Sc at 2.07–2.63 Å
O ×2 at 0.4160 0.8196 0.0379; neighbours 3 Sc at 2.05–2.15 Å, 1 Zr at 2.20 Å
O ×2 at 0.4199 0.5717 0.8403; neighbours 1 Zr at 2.04 Å, 3 Sc at 2.12–2.22 Å
Volume 220.4 Å³ per formula unit, formation energy -73.69 eV per formula unit

---

### RuP
Space group Pnma (No. 62), 8 atoms in the conventional cell
Cell: a = 5.535 Å, b = 3.112 Å, c = 6.138 Å
P ×4 at 0.6898 0.7500 0.5625; neighbours 6 Ru at 2.34–2.50 Å
Ru ×4 at 0.4937 0.7500 0.2062; neighbours 6 P at 2.34–2.50 Å, 6 Ru at 2.82–3.11 Å
Volume 26.4 Å³ per formula unit, formation energy -1.15 eV per formula unit

Lowest-energy products of mixtures of solids, 0 K

SnI4 + GeI2 = GeI4 + SnI2
Formation energies (kcal/mol): SnI4 -49; GeI2 -21; GeI4 -38; SnI2 -36.
ΔE = 1×(-38) + 1×(-36) − 1×(-49) − 1×(-21) = -4 ± 1.3 kcal/mol

NiTe + Ho2Te3: no products of lower energy found

SnI4 + SmI3: no products of lower energy found

SnS + Hg: no products of lower energy found

2 AgBr + Be = 2 Ag + BeBr2
Formation energies (kJ/mol): AgBr −94; Be 0; Ag 0; BeBr2 −354.
ΔE = 2×(0) + 1×(−354) − 2×(−94) − 1×(0) = −166 ± 10 kJ/mol

AcI3 + 3 Li = Ac + 3 LiI
Formation energies (kJ/mol): AcI3 −640.78; Li 0.00; Ac 0.00; LiI −272.10.
ΔE = 1×(0.00) + 3×(−272.10) − 1×(−640.78) − 3×(0.00) ≈ −176 ± 13 kJ/mol

CuTe + Lu2Te3: no products of lower energy found

GeO2 + PbO2: no products of lower energy found

3 ThS2 + 4 Nd = Th + 4 NdS + 2 ThS
Formation energies (kJ/mol): ThS2 −667.3; Nd 0.0; Th 0.0; NdS −457.8; ThS −392.5.
ΔE = 1×(0.0) + 4×(−457.8) + 2×(−392.5) − 3×(−667.3) − 4×(0.0) ≈ −614 ± 110 kJ/mol

2 EuF2 + SnF2 = Sn + 2 EuF3
Formation energies (kJ/mol): EuF2 −1205.4; SnF2 −682.3; Sn 0.0; EuF3 −1608.7.
ΔE = 1×(0.0) + 2×(−1608.7) − 2×(−1205.4) − 1×(−682.3) ≈ −124 ± 17 kJ/mol

ZrO2 + Pb: no products of lower energy found

2 PdO + Os = 2 Pd + OsO2
Formation energies (kJ/mol): PdO −113; Os 0; Pd 0; OsO2 −285.
ΔE = 2×(0) + 1×(−285) − 2×(−113) − 1×(0) = −59 ± 10 kJ/mol